## Crystal structure (calculated, ±0.03 eV/atom)

### Li4Mn5Ti3O16
Space group P1 (No. 1), 28 atoms in the conventional cell
Cell: a = 5.771 Å, b = 5.793 Å, c = 9.546 Å, α = 92.44 °, β = 92.20 °, γ = 118.05 °
Li ×1 at 0.3436 0.6716 0.8951; neighbours 4 O at 1.90–2.04 Å
Li ×1 at 0.9619 0.9918 0.9921; neighbours 4 O at 1.77–1.98 Å
Li ×1 at 0.9819 0.9668 0.4932; neighbours 4 O at 1.78–1.94 Å
Li ×1 at 0.6770 0.3415 0.4000; neighbours 4 O at 1.93–2.00 Å
Ti ×1 at 0.1483 0.3459 0.2203; neighbours 6 O at 1.90–2.03 Å
Ti ×1 at 0.1935 0.8677 0.2092; neighbours 6 O at 1.83–2.15 Å, 1 Mn at 2.82 Å
Ti ×1 at 0.3372 0.1660 0.7132; neighbours 6 O at 1.91–2.04 Å, 2 Mn at 2.88 Å
Mn ×1 at 0.3401 0.6688 0.4875; neighbours 6 O at 1.90–2.29 Å
Mn ×1 at 0.6577 0.8201 0.2131; neighbours 6 O at 1.91–2.27 Å, 1 Ti at 2.82 Å
Mn ×1 at 0.6710 0.3421 0.9836; neighbours 6 O at 1.91–2.27 Å
Mn ×1 at 0.8380 0.1666 0.7152; neighbours 6 O at 1.87–1.98 Å, 2 Ti at 2.88 Å
Mn ×1 at 0.8351 0.6546 0.7115; neighbours 6 O at 1.92–2.21 Å
O ×1 at 0.1420 0.2960 0.6072; neighbours 1 Ti at 1.91 Å, 2 Mn at 1.92–2.29 Å, 1 Li at 1.94 Å
O ×1 at 0.0441 0.5437 0.3414; neighbours 2 Ti at 1.90–2.15 Å, 1 Mn at 1.99 Å, 1 Li at 2.00 Å
O ×1 at 0.3220 0.6566 0.1075; neighbours 1 Mn at 1.93 Å, 2 Ti at 1.95–1.99 Å, 1 Li at 2.04 Å
O ×1 at 0.9977 0.0124 0.3101; neighbours 1 Li at 1.78 Å, 1 Mn at 1.91 Å, 2 Ti at 1.95 Å
O ×1 at 0.0086 0.9975 0.8096; neighbours 1 Li at 1.77 Å, 2 Mn at 1.91–1.93 Å, 1 Ti at 1.97 Å
O ×1 at 0.1935 0.8446 0.5959; neighbours 2 Mn at 1.90–2.20 Å, 1 Ti at 1.92 Å, 1 Li at 1.93 Å
O ×1 at 0.4621 0.5031 0.3518; neighbours 2 Mn at 1.92–2.18 Å, 1 Li at 1.93 Å, 1 Ti at 1.97 Å
O ×1 at 0.4962 0.9802 0.3280; neighbours 1 Ti at 1.86 Å, 1 Li at 1.93 Å, 2 Mn at 1.93–2.28 Å
O ×1 at 0.3019 0.1547 0.1046; neighbours 2 Ti at 1.83–2.03 Å, 1 Li at 1.98 Å, 1 Mn at 2.27 Å
O ×1 at 0.6767 0.8284 0.6019; neighbours 1 Li at 1.92 Å, 3 Mn at 1.96–1.98 Å
O ×1 at 0.5485 0.0456 0.8377; neighbours 2 Mn at 1.94–1.99 Å, 1 Li at 2.03 Å, 1 Ti at 2.04 Å
O ×1 at 0.5060 0.4621 0.8486; neighbours 1 Li at 1.90 Å, 2 Mn at 1.91–2.21 Å, 1 Ti at 1.93 Å
O ×1 at 0.6630 0.3179 0.6087; neighbours 2 Mn at 1.91 Å, 1 Ti at 1.99 Å, 1 Li at 2.00 Å
O ×1 at 0.8400 0.1938 0.0973; neighbours 1 Ti at 1.90 Å, 1 Li at 1.90 Å, 2 Mn at 1.91–2.27 Å
O ×1 at 0.9797 0.4826 0.8256; neighbours 3 Mn at 1.87–2.25 Å, 1 Li at 1.93 Å
O ×1 at 0.8323 0.6770 0.0979; neighbours 2 Mn at 1.93–1.97 Å, 1 Li at 1.96 Å, 1 Ti at 2.06 Å
Volume 280.7 Å³ per formula unit, formation energy -2.497 eV/atom